Crystal structures (calculated, machine-learned potential, ±0.03 eV per atom)

Li2Ti4O9
Space group P-3c1 (No. 165), 30 atoms in the conventional cell
Cell: a = 4.998 Å, c = 13.755 Å
Li ×4 at 0.0000 0.0000 0.6445; neighbours 6 O at 2.05–2.23 Å
Ti ×4 at 0.3333 0.6667 0.5250; neighbours 6 O at 1.86–2.08 Å
Ti ×4 at 0.3333 0.6667 0.8122; neighbours 6 O at 1.86–2.08 Å
O ×6 at 0.0000 0.6614 0.2500; neighbours 2 Ti at 1.86 Å, 2 Li at 2.23 Å
O ×12 at 0.0258 0.6428 0.9184; neighbours 3 Ti at 1.86–2.08 Å, 1 Li at 2.05 Å
Volume 148.8 Å³ per formula unit, formation energy −46.76 eV per formula unit

Li2TiO3
Space group C2/c (No. 15), 24 atoms in the conventional cell
Cell: a = 5.132 Å, b = 8.533 Å, c = 5.014 Å, β = 112.03 °
Li ×4 at 0.0000 0.9192 0.2500; neighbours 6 O at 1.98–2.27 Å
Li ×4 at 0.0000 0.2431 0.2500; neighbours 6 O at 2.06–2.10 Å
Ti ×4 at 0.0000 0.5894 0.2500; neighbours 6 O at 1.94–1.97 Å
O ×8 at 0.2229 0.4259 0.5120; neighbours 2 Ti at 1.94–1.96 Å, 4 Li at 1.98–2.27 Å
O ×4 at 0.2500 0.7500 0.5000; neighbours 2 Ti at 1.97 Å, 4 Li at 2.02–2.10 Å
Volume 50.9 Å³ per formula unit, formation energy −17.30 eV per formula unit

LiTi2O4
Space group P2/m (No. 10), 7 atoms in the conventional cell
Cell: a = 4.799 Å, b = 2.870 Å, c = 4.810 Å, β = 91.07 °
Li ×1 at 0.5000 0.5000 0.0000; neighbours 6 O at 1.86–2.06 Å
Ti ×1 at 0.0000 0.0000 0.0000; neighbours 6 O at 1.97–2.03 Å, 2 Ti at 2.87 Å
Ti ×1 at 0.5000 0.5000 0.5000; neighbours 6 O at 2.02 Å, 2 Ti at 2.87 Å
O ×2 at 0.6713 0.0000 0.2598; neighbours 3 Ti at 2.03 Å, 2 Li at 2.06 Å
O ×2 at 0.1835 0.5000 0.2168; neighbours 1 Li at 1.86 Å, 3 Ti at 1.97–2.02 Å
Volume 66.2 Å³ per formula unit, formation energy −20.72 eV per formula unit

Li7Ti7O16
Space group R3m (No. 160), 90 atoms in the conventional cell
Cell: a = 5.864 Å, c = 28.907 Å
Li ×9 at 0.0211 0.5105 0.4948; neighbours 6 O at 2.07–2.27 Å
Li ×3 at 0.0000 0.0000 0.4982; neighbours 6 O at 2.04–2.07 Å
Li ×3 at 0.6667 0.3333 0.6496; neighbours 4 O at 1.85–2.02 Å
Li ×3 at 0.3333 0.6667 0.3553; neighbours 4 O at 1.97–2.05 Å
Li ×3 at 0.6667 0.3333 0.5670; neighbours 6 O at 1.90–2.41 Å
Ti ×9 at 0.8374 0.6749 0.4170; neighbours 6 O at 1.94–2.04 Å, 2 Ti at 2.86 Å
Ti ×9 at 0.1629 0.3257 0.5807; neighbours 6 O at 1.96–2.05 Å, 2 Ti at 2.86 Å
Ti ×3 at 0.3333 0.6667 0.6659; neighbours 6 O at 1.95–2.02 Å
O ×9 at 0.6872 0.8436 0.4539; neighbours 2 Ti at 1.94 Å, 3 Li at 2.04–2.07 Å
O ×3 at 0.0000 0.0000 0.3802; neighbours 1 Li at 1.85 Å, 3 Ti at 1.96 Å
O ×9 at 0.5184 0.4816 0.3752; neighbours 3 Ti at 1.95–2.03 Å, 1 Li at 1.97 Å
O ×9 at 0.0291 0.5146 0.6209; neighbours 3 Ti at 2.02 Å, 2 Li at 2.02–2.41 Å
O ×3 at 0.6667 0.3333 0.4540; neighbours 3 Ti at 2.04 Å, 3 Li at 2.15 Å
O ×3 at 0.3333 0.6667 0.5426; neighbours 3 Ti at 2.05 Å, 3 Li at 2.10 Å
O ×9 at 0.8409 0.1591 0.5432; neighbours 4 Li at 1.90–2.27 Å, 2 Ti at 1.96 Å
O ×3 at 0.0000 0.0000 0.6176; neighbours 3 Ti at 1.97 Å, 1 Li at 2.05 Å
Volume 286.9 Å³ per formula unit, formation energy −88.15 eV per formula unit

Li5Ti12O24
Space group P3m1 (No. 156), 123 atoms in the conventional cell
Cell: a = 5.912 Å, c = 43.442 Å
Li: neighbours 4 O at 1.96–2.03 Å
Ti: neighbours 6 O at 1.94–2.02 Å
O: neighbours 3 Ti at 1.94–2.02 Å, 0 to 1 Li at 1.96–2.03 Å
Volume 438.3 Å³ per formula unit, formation energy −126.40 eV per formula unit

Li8Ti2O7
Space group P2_1/c (No. 14), 68 atoms in the conventional cell
Cell: a = 7.507 Å, b = 10.193 Å, c = 9.503 Å, β = 109.94 °
Li ×4 at 0.8158 0.5605 0.0620; neighbours 4 O at 1.95–2.25 Å
Li ×4 at 0.8857 0.5148 0.3693; neighbours 4 O at 2.03–2.16 Å
Li ×4 at 0.9042 0.1497 0.4944; neighbours 3 O at 1.80–1.95 Å
Li ×4 at 0.7649 0.0274 0.2368; neighbours 4 O at 1.85–2.24 Å
Li ×4 at 0.6910 0.7114 0.3884; neighbours 4 O at 1.93–2.21 Å
Li ×4 at 0.5428 0.5170 0.1431; neighbours 4 O at 1.89–2.16 Å
Li ×4 at 0.6286 0.4879 0.4639; neighbours 4 O at 1.86–1.99 Å
Li ×4 at 0.4887 0.7566 0.1022; neighbours 4 O at 1.99–2.08 Å
Ti ×4 at 0.8973 0.7947 0.2178; neighbours 4 O at 1.85–1.95 Å, 1 Ti at 2.74 Å
Ti ×4 at 0.7152 0.2823 0.1807; neighbours 4 O at 1.80–1.96 Å, 1 Ti at 2.74 Å
O ×4 at 0.8608 0.9202 0.0695; neighbours 1 Ti at 1.85 Å, 5 Li at 1.93–2.24 Å
O ×4 at 0.9192 0.1713 0.3104; neighbours 3 Li at 1.80–2.25 Å, 2 Ti at 1.95 Å
O ×4 at 0.8363 0.8787 0.3735; neighbours 1 Ti at 1.90 Å, 4 Li at 1.95–2.06 Å
O ×4 at 0.7289 0.6499 0.2091; neighbours 5 Li at 1.89–2.09 Å, 1 Ti at 1.93 Å
O ×4 at 0.6440 0.3851 0.3067; neighbours 1 Ti at 1.80 Å, 4 Li at 1.86–2.16 Å
O ×4 at 0.5560 0.1354 0.0924; neighbours 1 Ti at 1.92 Å, 5 Li at 1.95–2.08 Å
O ×4 at 0.6601 0.1059 0.5112; neighbours 1 Ti at 1.90 Å, 5 Li at 1.94–2.16 Å
Volume 170.9 Å³ per formula unit, formation energy −40.12 eV per formula unit